Crystal structure (computed, ±0.7 kcal/mol per atom)

### CuMnSe4
Space group P2_1/c (No. 14), 12 atoms in the conventional cell
Cell: a = 6.227 Å, b = 6.210 Å, c = 6.222 Å, β = 90.48 °
Mn ×2 at 0.0000 0.5000 0.0000; neighbours 6 Se at 2.64–2.66 Å
Cu ×2 at 0.5000 0.5000 0.5000; neighbours 6 Se at 2.56–2.60 Å
Se ×4 at 0.8829 0.8956 0.8942; neighbours 1 Se at 2.35 Å, 1 Cu at 2.56 Å, 2 Mn at 2.64 Å
Se ×4 at 0.6015 0.1131 0.3893; neighbours 1 Se at 2.34 Å, 2 Cu at 2.58–2.60 Å, 1 Mn at 2.66 Å
Volume 120.3 Å³ per formula unit, formation energy -58 kcal/mol